# Relaxed crystal structure (calculated, ±0.03 eV per atom)

### Na2ZrSi4O11
Space group C2/c (No. 15), 72 atoms in the conventional cell
Cell: a = 11.019 Å, b = 10.081 Å, c = 8.557 Å, β = 100.46 °
Na ×4 at 0.5000 0.4245 0.7500; neighbours 9 O at 2.36–3.02 Å
Na ×4 at 0.5000 0.1063 0.7500; neighbours 6 O at 2.34–3.03 Å
Zr ×4 at 0.2500 0.2500 0.5000; neighbours 6 O at 2.05–2.12 Å
Si ×8 at 0.7358 0.0709 0.3600; neighbours 4 O at 1.60–1.64 Å
Si ×8 at 0.5502 0.7166 0.9274; neighbours 4 O at 1.60–1.63 Å
O ×8 at 0.2893 0.0850 0.6475; neighbours 1 Si at 1.60 Å, 1 Zr at 2.09 Å, 1 Na at 2.34 Å
O ×8 at 0.2386 0.1330 0.3026; neighbours 1 Si at 1.60 Å, 1 Zr at 2.05 Å, 1 Na at 2.65 Å
O ×8 at 0.5554 0.7316 0.4683; neighbours 1 Si at 1.60 Å, 1 Zr at 2.12 Å, 2 Na at 2.43–2.47 Å
O ×8 at 0.6155 0.8587 0.9141; neighbours 2 Si at 1.62–1.64 Å, 1 Na at 3.03 Å
O ×4 at 0.5000 0.3411 0.2500; neighbours 2 Si at 1.63 Å, 1 Na at 2.36 Å
O ×8 at 0.1432 0.8992 0.5045; neighbours 2 Si at 1.61–1.63 Å, 2 Na at 2.86–3.02 Å
Volume 233.7 Å³ per formula unit, formation energy -56.60 eV per formula unit

# Relaxed crystal structures (±5 kJ/mol per atom)

### Na3LiMo2O8
Space group Cc (No. 9), 56 atoms in the conventional cell
Cell: a = 12.576 Å, b = 9.256 Å, c = 7.757 Å, β = 114.78 °
Na ×4 at 0.0354 0.5623 0.7963; neighbours 6 O at 2.34–2.56 Å
Na ×4 at 0.7351 0.4387 0.8648; neighbours 4 O at 2.26–2.35 Å
Na ×4 at 0.9915 0.8848 0.0372; neighbours 5 O at 2.31–2.45 Å
Li ×4 at 0.2635 0.6205 0.6632; neighbours 4 O at 1.91–2.06 Å
Mo ×4 at 0.0079 0.2598 0.9453; neighbours 4 O at 1.75–1.78 Å
Mo ×4 at 0.2650 0.2777 0.7291; neighbours 5 O at 1.76–2.73 Å
O ×4 at 0.1933 0.5676 0.0960; neighbours 1 Mo at 1.77 Å, 1 Li at 1.92 Å, 1 Na at 2.34 Å
O ×4 at 0.6916 0.6122 0.6253; neighbours 1 Mo at 1.80 Å, 3 Na at 2.31–2.35 Å
O ×4 at 0.9034 0.7671 0.7254; neighbours 1 Mo at 1.76 Å, 2 Na at 2.43–2.45 Å
O ×4 at 0.9294 0.4185 0.9440; neighbours 1 Mo at 1.77 Å, 3 Na at 2.26–2.49 Å
O ×4 at 0.9216 0.1008 0.8782; neighbours 1 Mo at 1.77 Å, 1 Li at 2.00 Å, 1 Na at 2.32 Å
O ×4 at 0.1322 0.7511 0.6682; neighbours 1 Mo at 1.78 Å, 1 Li at 2.06 Å, 2 Na at 2.32–2.56 Å
O ×4 at 0.8020 0.2077 0.4740; neighbours 1 Mo at 1.76 Å, 1 Li at 1.91 Å, 1 Na at 2.38 Å
O ×4 at 0.0606 0.7090 0.2722; neighbours 2 Mo at 1.75–2.73 Å, 2 Na at 2.32–2.55 Å
Volume 205.0 Å³ per formula unit, formation energy -2903 kJ/mol

### K2MoHOF5
Space group C2/m (No. 12), 40 atoms in the conventional cell
Cell: a = 8.728 Å, b = 8.798 Å, c = 8.998 Å, β = 90.27 °
K ×4 at 0.2434 0.5000 0.7820; neighbours 5 F at 2.56–2.63 Å, 1 O at 2.73 Å
K ×4 at 0.0000 0.2349 0.5000; neighbours 12 F at 2.79–3.41 Å
Mo ×4 at 0.2444 0.5000 0.2693; neighbours 1 O at 1.68 Å, 5 F at 1.95–2.04 Å
H ×4 at 0.0000 0.7725 0.0000
O ×4 at 0.2150 0.5000 0.0845; neighbours 1 Mo at 1.68 Å, 1 K at 2.73 Å
F ×4 at 0.7854 0.0000 0.4923; neighbours 1 Mo at 2.04 Å, 5 K at 2.63–3.41 Å
F ×4 at 0.9683 0.0000 0.2665; neighbours 1 Mo at 1.95 Å, 3 K at 2.56–2.96 Å
F ×8 at 0.7476 0.7796 0.3009; neighbours 1 Mo at 1.96 Å, 3 K at 2.57–2.84 Å
F ×4 at 0.0292 0.5000 0.3308; neighbours 1 Mo at 1.96 Å, 3 K at 2.58–2.80 Å
Volume 172.8 Å³ per formula unit, formation energy -2221 kJ/mol